Relaxed crystal structure (computed, ±0.03 eV/atom)

Ca2Sb3O8
Space group P1 (No. 1), 26 atoms in the conventional cell
Cell: a = 6.281 Å, b = 6.349 Å, c = 10.391 Å, α = 91.64 °, β = 90.15 °, γ = 112.60 °
Ca ×1 at 0.3161 0.6021 0.9556; neighbours 7 O at 2.29–2.79 Å
Ca ×1 at 0.7418 0.4055 0.4503; neighbours 6 O at 2.17–2.48 Å
Ca ×1 at 0.3073 0.6997 0.5650; neighbours 7 O at 2.22–3.14 Å
Ca ×1 at 0.7169 0.3227 0.0355; neighbours 6 O at 2.23–2.67 Å
Sb ×1 at 0.7312 0.6118 0.7443; neighbours 6 O at 1.92–2.19 Å
Sb ×1 at 0.2415 0.8618 0.2383; neighbours 6 O at 1.90–2.08 Å
Sb ×1 at 0.1543 0.0294 0.8868; neighbours 3 O at 1.93–2.10 Å
Sb ×1 at 0.7986 0.9548 0.3509; neighbours 4 O at 2.01–2.39 Å
Sb ×1 at 0.2483 0.3641 0.2467; neighbours 6 O at 1.87–2.07 Å
Sb ×1 at 0.7540 0.1176 0.7176; neighbours 3 O at 2.02–2.06 Å
O ×1 at 0.9293 0.7041 0.9075; neighbours 2 Sb at 2.02 Å, 2 Ca at 2.67–2.79 Å
O ×1 at 0.0068 0.7868 0.3850; neighbours 2 Sb at 2.02–2.06 Å, 2 Ca at 2.47–2.87 Å
O ×1 at 0.4176 0.1783 0.3255; neighbours 2 Sb at 2.05 Å, 1 Ca at 2.35 Å
O ×1 at 0.5410 0.8046 0.7799; neighbours 2 Sb at 2.04 Å, 2 Ca at 2.39–2.60 Å
O ×1 at 0.9917 0.2297 0.9166; neighbours 1 Sb at 1.93 Å, 2 Ca at 2.37–2.48 Å
O ×1 at 0.0272 0.2748 0.3873; neighbours 2 Sb at 1.96–2.01 Å, 2 Ca at 2.33–3.14 Å
O ×1 at 0.4659 0.4600 0.1164; neighbours 1 Sb at 1.87 Å, 2 Ca at 2.23–2.29 Å
O ×1 at 0.6720 0.0191 0.5274; neighbours 2 Sb at 2.06–2.09 Å, 2 Ca at 2.45–2.48 Å
O ×1 at 0.9594 0.5197 0.6549; neighbours 1 Sb at 1.97 Å, 2 Ca at 2.26–2.46 Å
O ×1 at 0.0640 0.5344 0.1618; neighbours 2 Sb at 2.07 Å, 2 Ca at 2.43–2.61 Å
O ×1 at 0.9777 0.9581 0.7087; neighbours 3 Sb at 2.02–2.19 Å
O ×1 at 0.0579 0.0421 0.1740; neighbours 3 Sb at 2.03–2.39 Å
O ×1 at 0.5212 0.3872 0.8521; neighbours 1 Sb at 1.92 Å, 2 Ca at 2.39–2.44 Å
O ×1 at 0.4382 0.9347 0.0938; neighbours 1 Sb at 1.90 Å, 2 Ca at 2.38–2.50 Å
O ×1 at 0.5515 0.5271 0.5871; neighbours 1 Sb at 1.92 Å, 2 Ca at 2.17–2.22 Å
O ×1 at 0.3684 0.6697 0.3439; neighbours 2 Sb at 2.03 Å, 1 Ca at 2.34 Å
Volume 191.2 Å³ per formula unit, formation energy -2.053 eV/atom